## Crystal structures (computed, ±0.05 eV/atom)

Mn10FeN8
Space group Immm (No. 71), 38 atoms in the conventional cell
Cell: a = 4.052 Å, b = 7.794 Å, c = 12.362 Å
Mn ×4 at 0.5000 0.5000 0.3143; neighbours 3 N at 1.92–1.95 Å, 8 Mn at 2.75–2.80 Å
Mn ×4 at 0.0000 0.2185 0.0000; neighbours 4 N at 2.02–2.03 Å
Mn ×8 at 0.5000 0.7648 0.1612; neighbours 5 N at 1.99–2.18 Å, 3 Mn at 2.75–2.80 Å
Mn ×4 at 0.0000 0.5000 0.8426; neighbours 4 N at 2.00–2.03 Å, 2 Mn at 2.80 Å
Fe ×2 at 0.5000 0.5000 0.0000; neighbours 4 N at 1.93–2.00 Å
N ×8 at 0.0000 0.7562 0.8375; neighbours 6 Mn at 1.92–2.18 Å
N ×4 at 0.5000 0.5000 0.1565; neighbours 1 Fe at 1.93 Å, 5 Mn at 1.95–2.06 Å
N ×4 at 0.5000 0.7569 0.0000; neighbours 4 Mn at 1.99–2.03 Å, 1 Fe at 2.00 Å
Volume 195.2 Å³ per formula unit, formation energy -0.255 eV/atom

Mn2FeN2
Space group I4/mmm (No. 139), 10 atoms in the conventional cell
Cell: a = 2.896 Å, c = 11.776 Å
Mn ×4 at 0.0000 0.0000 0.1590; neighbours 5 N at 2.05–2.13 Å
Fe ×2 at 0.5000 0.5000 0.0000; neighbours 2 N at 1.88 Å
N ×4 at 0.5000 0.5000 0.1598; neighbours 1 Fe at 1.88 Å, 5 Mn at 2.05–2.13 Å
Volume 49.4 Å³ per formula unit, formation energy -0.259 eV/atom
Same arrangement of atoms: CuMn2N2, CoNi2N2, Co2CuN2


## Crystal structures (±0.05 eV per atom)

### Mn3Fe3N5
Space group P-1 (No. 2), 22 atoms in the conventional cell
Cell: a = 5.581 Å, b = 5.951 Å, c = 7.730 Å, α = 111.76 °, β = 102.89 °, γ = 97.16 °
Mn ×2 at 0.8399 0.4059 0.6045
Mn ×2 at 0.6032 0.8830 0.8590
Mn ×2 at 0.6787 0.5746 0.2162
Fe ×2 at 0.0121 0.2827 0.0158
Fe ×2 at 0.7062 0.9442 0.5556
Fe ×2 at 0.1200 0.9120 0.7401
N ×2 at 0.9897 0.2036 0.7566
N ×2 at 0.8574 0.6645 0.5083
N ×2 at 0.6727 0.5550 0.8018
N ×2 at 0.3951 0.8917 0.6144
N ×2 at 0.2882 0.7837 0.9251
Volume 113.1 Å³ per formula unit, formation energy -0.22 eV per formula unit

---

### Mn3Fe8N9
Space group C2/m (No. 12), 40 atoms in the conventional cell
Cell: a = 14.674 Å, b = 4.115 Å, c = 6.487 Å, β = 105.92 °
Mn ×2 at 0.0000 0.0000 0.0000
Mn ×4 at 0.2279 0.5000 0.6475
Fe ×4 at 0.1820 0.0000 0.9064
Fe ×4 at 0.0424 0.5000 0.7276
Fe ×4 at 0.8582 0.5000 0.8110
Fe ×4 at 0.9050 0.0000 0.5355
N ×4 at 0.1847 0.5000 0.9166
N ×2 at 0.0000 0.5000 0.0000
N ×4 at 0.8618 0.0000 0.8065
N ×4 at 0.0479 0.0000 0.7309
N ×4 at 0.0989 0.5000 0.4617
Volume 188.4 Å³ per formula unit, formation energy 0.63 eV per formula unit

---

### Mn3Fe2N4
Space group Pnna (No. 52), 36 atoms in the conventional cell
Cell: a = 4.867 Å, b = 7.101 Å, c = 10.480 Å
Mn ×8 at 0.5949 0.1422 0.4557
Mn ×4 at 0.7500 0.5000 0.5024
Fe ×4 at 0.7500 0.5000 0.7569
Fe ×4 at 0.2610 0.2500 0.7500
N ×8 at 0.0059 0.3811 0.6217
N ×8 at 0.4687 0.3963 0.8760
Volume 90.6 Å³ per formula unit, formation energy 0.36 eV per formula unit

---

### Mn9Fe2N8
Space group C2/m (No. 12), 38 atoms in the conventional cell
Cell: a = 14.580 Å, b = 4.069 Å, c = 6.482 Å, β = 106.20 °
Mn ×2 at 0.0000 0.5000 0.5000
Mn ×4 at 0.0437 0.0000 0.2274
Mn ×4 at 0.3177 0.0000 0.5871
Mn ×4 at 0.4031 0.0000 0.0356
Mn ×4 at 0.3573 0.5000 0.3070
Fe ×4 at 0.2271 0.0000 0.1394
N ×4 at 0.0961 0.0000 0.9528
N ×4 at 0.1801 0.0000 0.4164
N ×4 at 0.3623 0.0000 0.3081
N ×4 at 0.0463 0.5000 0.2345
Volume 184.6 Å³ per formula unit, formation energy -5.49 eV per formula unit

---

### Mn3FeN3
Space group P6_3/mmc (No. 194), 14 atoms in the conventional cell
Cell: a = 6.840 Å, c = 3.961 Å
Mn ×6 at 0.8290 0.6580 0.2500
Fe ×2 at 0.6667 0.3333 0.7500
N ×6 at 0.8245 0.6489 0.7500
Volume 80.2 Å³ per formula unit, formation energy -1.50 eV per formula unit

---

### MnFe10N8
Space group C2/m (No. 12), 38 atoms in the conventional cell
Cell: a = 14.429 Å, b = 4.032 Å, c = 6.392 Å, β = 105.91 °
Mn ×2 at 0.0000 0.5000 0.0000
Fe ×4 at 0.2287 0.0000 0.6383
Fe ×4 at 0.0414 0.0000 0.7313
Fe ×4 at 0.3146 0.0000 0.1033
Fe ×4 at 0.3984 0.0000 0.5250
Fe ×4 at 0.3581 0.5000 0.8116
N ×4 at 0.0975 0.0000 0.4524
N ×4 at 0.1800 0.0000 0.9155
N ×4 at 0.3631 0.0000 0.8107
N ×4 at 0.0456 0.5000 0.7346
Volume 178.8 Å³ per formula unit, formation energy 1.32 eV per formula unit

---

### Mn8Fe3N8
Space group C2/m (No. 12), 38 atoms in the conventional cell
Cell: a = 14.580 Å, b = 4.050 Å, c = 6.475 Å, β = 106.14 °
Mn ×4 at 0.0431 0.0000 0.2313
Mn ×4 at 0.3182 0.0000 0.5876
Mn ×4 at 0.4042 0.0000 0.0368
Mn ×4 at 0.3594 0.5000 0.3103
Fe ×2 at 0.5000 0.0000 0.5000
Fe ×4 at 0.2275 0.0000 0.1361
N ×4 at 0.0959 0.0000 0.9526
N ×4 at 0.1802 0.0000 0.4158
N ×4 at 0.3618 0.0000 0.3069
N ×4 at 0.0465 0.5000 0.2332
Volume 183.6 Å³ per formula unit, formation energy -4.75 eV per formula unit

---

### Mn2Fe9N8
Space group C2/m (No. 12), 38 atoms in the conventional cell
Cell: a = 17.174 Å, b = 3.819 Å, c = 6.365 Å, β = 105.91 °
Mn ×4 at 0.1937 0.0000 0.0902
Fe ×2 at 0.5000 0.0000 0.5000
Fe ×4 at 0.0141 0.0000 0.7480
Fe ×4 at 0.3595 0.0000 0.2301
Fe ×4 at 0.4209 0.0000 0.8624
Fe ×4 at 0.1867 0.0000 0.5242
N ×4 at 0.1028 0.0000 0.2336
N ×4 at 0.1340 0.0000 0.7816
N ×4 at 0.2764 0.0000 0.3699
N ×4 at 0.4699 0.0000 0.1890
Volume 200.8 Å³ per formula unit, formation energy 2.85 eV per formula unit